Relaxed crystal structures (calculated, from a machine-learned potential, ±5 kJ/mol per atom)

MgFe6O10F2
Space group P1 (No. 1), 19 atoms in the conventional cell
Cell: a = 4.905 Å, b = 5.484 Å, c = 7.492 Å, α = 83.14 °, β = 85.10 °, γ = 84.51 °
Mg ×1; neighbours 4 O at 1.93–2.00 Å, 2 F at 1.99 Å
Fe ×1; neighbours 5 O at 1.93–1.99 Å, 1 F at 2.48 Å
Fe ×1; neighbours 5 O at 1.93–2.00 Å, 1 F at 2.40 Å
Fe ×1; neighbours 5 O at 1.83–1.99 Å
Fe ×1; neighbours 5 O at 1.87–2.27 Å, 1 F at 2.21 Å
Fe ×1; neighbours 4 O at 1.77–1.94 Å, 2 F at 2.09 Å
Fe ×1; neighbours 5 O at 1.86–2.23 Å, 1 F at 2.29 Å
O ×1; neighbours 3 Fe at 1.88–1.99 Å
O ×1; neighbours 3 Fe at 1.87–2.23 Å, 1 Mg at 2.00 Å
O ×1; neighbours 3 Fe at 1.83–1.93 Å
O ×1; neighbours 1 Mg at 1.93 Å, 3 Fe at 1.96–2.03 Å
O ×1; neighbours 3 Fe at 1.90–1.98 Å
O ×1; neighbours 3 Fe at 1.84–1.93 Å
O ×1; neighbours 3 Fe at 1.86–1.99 Å
O ×1; neighbours 1 Mg at 1.93 Å, 3 Fe at 1.95–2.02 Å
O ×1; neighbours 2 Fe at 1.77–1.86 Å
O ×1; neighbours 3 Fe at 1.86–2.27 Å, 1 Mg at 1.99 Å
F ×1; neighbours 1 Mg at 1.99 Å, 3 Fe at 2.10–2.40 Å
F ×1; neighbours 1 Mg at 1.99 Å, 3 Fe at 2.09–2.48 Å
Volume 198.6 Å³ per formula unit, formation energy -3222 kJ/mol

Ce2Rh3Al9
Space group Cmcm (No. 63), 56 atoms in the conventional cell
Cell: a = 13.056 Å, b = 7.632 Å, c = 9.477 Å
Ce ×8; neighbours 11 Al at 3.06–3.17 Å, 6 Rh at 3.42–3.48 Å, 3 Ce at 4.24–4.45 Å
Al ×16; neighbours 3 Rh at 2.58–2.62 Å, 5 Al at 2.76–2.94 Å, 3 Ce at 3.06 Å
Al ×8; neighbours 3 Rh at 2.59–2.61 Å, 5 Al at 2.69–2.88 Å, 2 Ce at 3.13 Å
Al ×4; neighbours 2 Rh at 2.57 Å, 6 Al at 2.75 Å, 2 Ce at 3.10 Å
Al ×8; neighbours 2 Rh at 2.56 Å, 6 Al at 2.71–2.88 Å, 2 Ce at 3.06–3.17 Å
Rh ×8; neighbours 8 Al at 2.56–2.62 Å, 4 Ce at 3.46–3.48 Å
Rh ×4; neighbours 8 Al at 2.57–2.62 Å, 4 Ce at 3.42 Å
Volume 236.1 Å³ per formula unit, formation energy -1159 kJ/mol

OsCl2O
Space group Immm (No. 71), 8 atoms in the conventional cell
Cell: a = 3.568 Å, b = 3.689 Å, c = 11.035 Å
Os ×2; neighbours 2 O at 1.84 Å, 4 Cl at 2.38 Å
Cl ×4; neighbours 2 Os at 2.38 Å
O ×2; neighbours 2 Os at 1.84 Å
Volume 72.6 Å³ per formula unit, formation energy -282 kJ/mol

VAs
Space group Pnma (No. 62), 8 atoms in the conventional cell
Cell: a = 5.814 Å, b = 3.367 Å, c = 6.221 Å
V ×4; neighbours 6 As at 2.43–2.65 Å, 6 V at 2.86–3.37 Å
As ×4; neighbours 6 V at 2.43–2.65 Å
Volume 30.4 Å³ per formula unit, formation energy -115 kJ/mol